# Relaxed crystal structures (computed, from a machine-learned potential, ±0.05 eV/atom)

### La6CrSi2S14
Space group P1 (No. 1), 23 atoms in the conventional cell
Cell: a = 5.708 Å, b = 10.217 Å, c = 10.325 Å, α = 119.37 °, β = 90.38 °, γ = 90.07 °
La ×1 at 0.2514 0.7625 0.6375
La ×1 at 0.2463 0.3563 0.1236
La ×1 at 0.2481 0.8808 0.2342
La ×1 at 0.7522 0.2361 0.3622
La ×1 at 0.7559 0.6444 0.8763
La ×1 at 0.7580 0.1202 0.7668
Cr ×1 at 0.4919 0.9998 0.9992
Si ×1 at 0.8312 0.6688 0.3323
Si ×1 at 0.3400 0.3317 0.6681
S ×1 at 0.4657 0.6663 0.3305
S ×1 at 0.9739 0.3339 0.6698
S ×1 at 0.7408 0.8302 0.7423
S ×1 at 0.7243 0.2368 0.0830
S ×1 at 0.7248 0.9193 0.1554
S ×1 at 0.2427 0.1713 0.2573
S ×1 at 0.2598 0.7631 0.9197
S ×1 at 0.2589 0.0778 0.8423
S ×1 at 0.9725 0.8873 0.4729
S ×1 at 0.9725 0.5224 0.4042
S ×1 at 0.9704 0.5935 0.1159
S ×1 at 0.4769 0.1131 0.5278
S ×1 at 0.4783 0.4767 0.5938
S ×1 at 0.4799 0.4076 0.8849
Volume 524.7 Å³ per formula unit, formation energy -1.972 eV/atom

### Gd3InN
Space group Pm-3m (No. 221), 5 atoms in the conventional cell
Cell: a = 4.845 Å
Gd ×3 at 0.5000 0.0000 0.5000
In ×1 at 0.0000 0.0000 0.0000
N ×1 at 0.5000 0.5000 0.5000
Volume 113.7 Å³ per formula unit, formation energy -1.053 eV/atom
Same arrangement of atoms: Dy3SnC, Eu3InO, Y3SnC, HgMn3N

### Fe3Rh3S8
Space group R-3m (No. 166), 42 atoms in the conventional cell
Cell: a = 6.976 Å, c = 16.846 Å
Fe ×6 at 0.0000 0.0000 0.6232
Fe ×3 at 0.3333 0.6667 0.6667
Rh ×9 at 0.8333 0.1667 0.1667
S ×6 at 0.0000 0.0000 0.2390
S ×18 at 0.8165 0.1835 0.4187
Volume 236.7 Å³ per formula unit, formation energy -0.513 eV/atom
Same arrangement of atoms: Co3Ni3S8, Mg3Fe3O8

### CeH16N7O19
Space group Cc (No. 9), 172 atoms in the conventional cell
Cell: a = 11.041 Å, b = 8.786 Å, c = 17.661 Å, β = 103.47 °
Ce ×4 at 0.4278 0.5644 0.5755
H ×4 at 0.7120 0.6444 0.6011
H ×4 at 0.7123 0.4717 0.6176
H ×4 at 0.1388 0.6378 0.5457
H ×4 at 0.1443 0.4661 0.5275
H ×4 at 0.1159 0.7443 0.7398
H ×4 at 0.2308 0.6374 0.7439
H ×4 at 0.8233 0.6598 0.7942
H ×4 at 0.7072 0.6153 0.7305
H ×4 at 0.1732 0.6865 0.3233
H ×4 at 0.1462 0.4965 0.3218
H ×4 at 0.0386 0.6178 0.3345
H ×4 at 0.1652 0.5935 0.4057
H ×4 at 0.7279 0.5043 0.3493
H ×4 at 0.7195 0.6936 0.3593
H ×4 at 0.6433 0.5748 0.4084
H ×4 at 0.7976 0.5871 0.4337
N ×4 at 0.1318 0.5987 0.3468
N ×4 at 0.7221 0.5914 0.3880
N ×4 at 0.9120 0.3409 0.6759
N ×4 at 0.9505 0.3196 0.4618
N ×4 at 0.9434 0.9098 0.4221
N ×4 at 0.9201 0.7109 0.5697
N ×4 at 0.4241 0.4417 0.7375
O ×4 at 0.6646 0.5647 0.6193
O ×4 at 0.1903 0.5612 0.5286
O ×4 at 0.0093 0.2626 0.6829
O ×4 at 0.8202 0.3057 0.6205
O ×4 at 0.9048 0.4452 0.7205
O ×4 at 0.0383 0.2949 0.5209
O ×4 at 0.8502 0.2490 0.4581
O ×4 at 0.9634 0.4085 0.4107
O ×4 at 0.5252 0.5023 0.4578
O ×4 at 0.3433 0.4043 0.4448
O ×4 at 0.9617 0.8292 0.3696
O ×4 at 0.0207 0.7790 0.5697
O ×4 at 0.8349 0.7872 0.5889
O ×4 at 0.9044 0.5769 0.5505
O ×4 at 0.0180 0.9253 0.7087
O ×4 at 0.3373 0.5241 0.6990
O ×4 at 0.9176 0.8802 0.7983
O ×4 at 0.1737 0.6765 0.7735
O ×4 at 0.7348 0.6426 0.7851
Volume 416.5 Å³ per formula unit, formation energy -0.848 eV/atom

### LiHSeO3
Space group P2_12_12_1 (No. 19), 24 atoms in the conventional cell
Cell: a = 4.981 Å, b = 5.217 Å, c = 11.114 Å
Li ×4 at 0.4947 0.4343 0.6679
H ×4 at 0.4798 0.4341 0.0803
Se ×4 at 0.3867 0.0133 0.1023
O ×4 at 0.2625 0.9523 0.9664
O ×4 at 0.3486 0.0933 0.6949
O ×4 at 0.1835 0.6511 0.6148
Volume 72.2 Å³ per formula unit, formation energy -1.399 eV/atom

### CuH20C2N8S3O8
Space group Pc (No. 7), 168 atoms in the conventional cell
Cell: a = 13.414 Å, b = 8.187 Å, c = 16.820 Å, β = 122.27 °
Cu: neighbours 2 N at 2.02 Å, 2 S at 2.26 Å
H: neighbours 0 to 1 N at 1.02–1.03 Å, 0 to 1 O at 0.97 Å
C: neighbours 2 N at 1.32 Å, 1 S at 1.72 Å
S: neighbours 0 to 1 C at 1.72 Å, 0 to 1 Cu at 2.26 Å, 0 to 4 O at 1.46–1.49 Å
N: neighbours 1 to 2 H at 1.02–1.03 Å, 0 to 1 C at 1.32 Å, 1 N at 1.40 Å, 0 to 1 Cu at 2.02 Å
O: neighbours 0 to 1 S at 1.46–1.49 Å, 0 to 2 H at 0.97 Å
Volume 390.5 Å³ per formula unit, formation energy -0.535 eV/atom

### LiCuO2
Space group P-1 (No. 2), 32 atoms in the conventional cell
Cell: a = 6.508 Å, b = 6.994 Å, c = 8.096 Å, α = 65.36 °, β = 85.03 °, γ = 82.81 °
Li ×2 at 0.3958 0.6418 0.0331
Li ×2 at 0.1729 0.5705 0.3790
Li ×2 at 0.0855 0.1879 0.3728
Li ×2 at 0.3348 0.9832 0.1285
Cu ×2 at 0.6344 0.8669 0.3652
Cu ×2 at 0.1104 0.8890 0.8765
Cu ×2 at 0.3744 0.6391 0.6206
Cu ×2 at 0.8774 0.6103 0.1243
O ×2 at 0.1119 0.7305 0.1202
O ×2 at 0.1340 0.2124 0.1166
O ×2 at 0.1286 0.0226 0.6325
O ×2 at 0.3932 0.7572 0.3728
O ×2 at 0.1109 0.5621 0.6337
O ×2 at 0.6450 0.4878 0.1321
O ×2 at 0.3578 0.3021 0.3948
O ×2 at 0.6331 0.0339 0.1188
Volume 41.5 Å³ per formula unit, formation energy -1.234 eV/atom

### Mg14AlCO16
Space group Pmm2 (No. 25), 32 atoms in the conventional cell
Cell: a = 8.373 Å, b = 8.631 Å, c = 4.104 Å
Mg ×1 at 0.0000 0.5000 0.0022
Mg ×1 at 0.5000 0.0000 0.0057
Mg ×2 at 0.0000 0.2516 0.5038
Mg ×2 at 0.5000 0.2451 0.5064
Mg ×2 at 0.2520 0.0000 0.5044
Mg ×2 at 0.2505 0.5000 0.5030
Mg ×4 at 0.2590 0.2565 0.0037
Al ×1 at 0.0000 0.0000 0.0041
C ×1 at 0.5000 0.5000 0.0272
O ×2 at 0.2260 0.0000 0.0043
O ×2 at 0.2306 0.5000 0.0004
O ×4 at 0.2511 0.2525 0.5042
O ×1 at 0.0000 0.0000 0.5040
O ×1 at 0.0000 0.5000 0.5017
O ×1 at 0.5000 0.0000 0.5062
O ×1 at 0.5000 0.5000 0.3514
O ×2 at 0.0000 0.2281 0.0039
O ×2 at 0.5000 0.2169 0.0067
Volume 296.6 Å³ per formula unit, formation energy -2.808 eV/atom